## Tellurides of Bi (computed, ±3 kJ/mol per atom of the compound)

compound  Te per Bi  formation energy per Bi (kJ/mol)  formation energy per Te (kJ/mol)
Bi4Te3    0.75       -24                               -32
BiTe      1.00       -30                               -30
Bi2Te3    1.50       -42                               -28

Bi4Te3 + Te -> 4 BiTe: -25 ± 30 kJ/mol, or -25 per Te
2 BiTe + Te → Bi2Te3: -23 ± 18 kJ/mol, or -23 per Te

* * *

## Iodides of Bi (±0.7 kcal/mol per atom of the compound)

compound  I per Bi  formation energy per Bi (kcal/mol)  formation energy per I (kcal/mol)
Bi9I2     0.22      -3                                  -14
Bi4I      0.25      -3                                  -13
Bi7I2     0.29      -4                                  -13
BiI       1.00      -13                                 -13
BiI3      3.00      -37                                 -12

14 Bi4I + I2 -> 8 Bi7I2: -21 ± 18 kcal/mol, or -10 per I

* * *

## Bromides of Bi

| compound | Br per Bi | formation energy per Bi (kcal/mol) | formation energy per Br (kcal/mol) |
| --- | --- | --- | --- |
| BiBr | 1.00 | -22 | -22 |
| Bi6Br7 | 1.17 | -24 | -21 |
| BiBr3 | 3.00 | -62 | -21 |

12 BiBr + Br2 -> 2 Bi6Br7: -28 ± 12 kcal/mol, or -14 per Br

* * *

## Chlorides of Bi (±0.03 eV per atom of the compound)

- Bi6Cl7: Cl per Bi 1.17, formation energy per Bi -1.55 eV, formation energy per Cl -1.33 eV
- BiCl3: Cl per Bi 3.00, formation energy per Bi -4.02 eV, formation energy per Cl -1.34 eV

2 Bi6Cl7 + 11 Cl2 → 12 BiCl3: -29.65 ± 0.8 eV, or -1.35 per Cl

* * *

## Fluorides of Bi (±3 kJ/mol per atom of the compound)

compound: BiF3, BiF5
F per Bi: 3.00, 5.00
formation energy per Bi (kJ/mol): -914, -1005
formation energy per F (kJ/mol): -305, -201

* * *

## Oxides of Ca (±0.03 eV per atom of the compound)

compound  O per Ca  formation energy per Ca (eV)  formation energy per O (eV)
CaO       1.00      -6.58                         -6.58
CaO2      2.00      -6.73                         -3.37

2 CaO + O2 → 2 CaO2: -0.30 ± 0.12 eV, or -0.15 per O